Crystal structure (computed, from a machine-learned potential, ±0.7 kcal/mol per atom)

Pr3Re2O9
Space group P-1 (No. 2), 28 atoms in the conventional cell
Cell: a = 5.574 Å, b = 6.768 Å, c = 10.945 Å, α = 76.92 °, β = 75.52 °, γ = 68.99 °
Pr ×2 at 0.0052 0.2217 0.2679; neighbours 9 O at 2.37–2.95 Å
Pr ×2 at 0.2216 0.1642 0.8827; neighbours 9 O at 2.38–3.29 Å
Pr ×2 at 0.2831 0.5947 0.3791; neighbours 11 O at 2.35–3.24 Å
Re ×2 at 0.5099 0.3869 0.0919; neighbours 4 O at 1.91–1.93 Å, 1 Re at 2.23 Å
Re ×2 at 0.3560 0.1231 0.5707; neighbours 6 O at 1.90–2.01 Å, 1 Re at 2.40 Å
O ×2 at 0.3048 0.4192 0.5895; neighbours 1 Re at 1.97 Å, 5 Pr at 2.35–3.29 Å
O ×2 at 0.5869 0.0599 0.6892; neighbours 1 Re at 1.93 Å, 3 Pr at 2.46–2.59 Å
O ×2 at 0.8591 0.1864 0.0642; neighbours 1 Re at 1.93 Å, 3 Pr at 2.44–2.64 Å
O ×2 at 0.3841 0.1714 0.0704; neighbours 1 Re at 1.91 Å, 3 Pr at 2.46–2.60 Å
O ×2 at 0.0610 0.1153 0.7131; neighbours 1 Re at 1.97 Å, 3 Pr at 2.38–2.43 Å
O ×2 at 0.1727 0.5118 0.1900; neighbours 1 Re at 1.91 Å, 3 Pr at 2.37–2.63 Å
O ×2 at 0.1095 0.2549 0.4603; neighbours 1 Re at 1.90 Å, 3 Pr at 2.40–2.69 Å
O ×2 at 0.6410 0.5230 0.1848; neighbours 1 Re at 1.92 Å, 3 Pr at 2.40–2.53 Å
O ×2 at 0.6268 0.1805 0.4197; neighbours 2 Re at 2.00 Å, 3 Pr at 2.40–3.17 Å
Volume 184.4 Å³ per formula unit, formation energy -915 kcal/mol

---

Crystal structures (±1.2 kcal/mol per atom)

### NiH6N2S2O8
Space group P1 (No. 1), 38 atoms in the conventional cell
Cell: a = 6.868 Å, b = 7.478 Å, c = 9.560 Å, α = 90.81 °, β = 92.09 °, γ = 102.71 °
Ni ×1 at 0.6215 0.9537 0.9242
Ni ×1 at 0.8852 0.5497 0.4364
H ×1 at 0.6567 0.7947 0.0220
H ×1 at 0.4912 0.0545 0.8191
H ×1 at 0.8470 0.7171 0.5257
H ×1 at 0.0166 0.4398 0.3443
H ×1 at 0.4477 0.8366 0.9779
H ×1 at 0.0107 0.2961 0.0212
H ×1 at 0.0587 0.6725 0.4973
H ×1 at 0.4994 0.2001 0.5076
H ×1 at 0.0925 0.4982 0.4036
H ×1 at 0.7342 0.6534 0.5119
H ×1 at 0.4138 0.9960 0.8723
H ×1 at 0.7703 0.8568 0.0137
S ×1 at 0.6424 0.3888 0.1424
S ×1 at 0.0657 0.1736 0.9356
S ×1 at 0.8669 0.1193 0.6462
S ×1 at 0.4441 0.3218 0.4212
N ×1 at 0.1142 0.6126 0.8826
N ×1 at 0.8823 0.0785 0.3031
N ×1 at 0.3720 0.8666 0.3210
N ×1 at 0.6181 0.4188 0.8018
O ×1 at 0.2851 0.7940 0.2236
O ×1 at 0.6334 0.5719 0.7795
O ×1 at 0.1086 0.6969 0.7835
O ×1 at 0.8691 0.9243 0.2829
O ×1 at 0.2922 0.2299 0.3242
O ×1 at 0.9146 0.3124 0.6253
O ×1 at 0.2182 0.2641 0.8487
O ×1 at 0.5851 0.1977 0.1085
O ×1 at 0.8494 0.4740 0.1337
O ×1 at 0.8625 0.1127 0.8429
O ×1 at 0.6622 0.0273 0.6216
O ×1 at 0.6466 0.3839 0.3420
O ×1 at 0.5014 0.4996 0.1174
O ×1 at 0.0906 0.0190 0.0137
O ×1 at 0.0144 0.0176 0.6197
O ×1 at 0.4152 0.4751 0.5016
Volume 239.3 Å³ per formula unit, formation energy -176 kcal/mol

### Na4MgSn3P6O24
Space group P1 (No. 1), 114 atoms in the conventional cell
Cell: a = 8.685 Å, b = 8.689 Å, c = 21.970 Å, α = 89.97 °, β = 89.93 °, γ = 60.10 °
Na: neighbours 6 to 8 O at 2.25–3.03 Å
Mg: neighbours 6 O at 1.98–2.28 Å
Sn: neighbours 6 O at 1.97–2.07 Å
P: neighbours 4 O at 1.48–1.57 Å
O: neighbours 1 P at 1.48–1.57 Å, 0 to 1 Mg at 1.98–2.28 Å, 0 to 3 Na at 2.25–3.03 Å, 0 to 1 Sn at 1.97–2.07 Å
Volume 479.1 Å³ per formula unit, formation energy -2176 kcal/mol